## Lowest-energy products of mixtures of solids, 0 K (calculated, machine-learned potential)

OsO2 + 2 Pb = Os + 2 PbO   -1.55 ± 0.1 eV
CaCl2 + BiCl3: no products of lower energy found
CaO + Tb: no products of lower energy found
SrS + PdS: no products of lower energy found
RuTe2 + Bi: no products of lower energy found
SrTe + Ru: no products of lower energy found


3 OsO2 + 4 In = 3 Os + 2 In2O3
Formation energies (eV): OsO2 -2.95; In 0.00; Os 0.00; In2O3 -9.62.
ΔE = 3×(0.00) + 2×(-9.62) − 3×(-2.95) − 4×(0.00) = -10.39 ± 0.3 eV

Mn3N2 + AcN: no products of lower energy found

ScBr3 + Tc: no products of lower energy found

PtI4 + PrI3: no products of lower energy found

WSe2 + 2 Ba = W + 2 BaSe
Formation energies (eV): WSe2 -1.91; Ba 0.00; W 0.00; BaSe -4.79.
ΔE = 1×(0.00) + 2×(-4.79) − 1×(-1.91) − 2×(0.00) = -7.67 ± 0.19 eV

TbCl3 + W: no products of lower energy found

PdS2 + Y2S3: no products of lower energy found

ScF3 + Nd = Sc + NdF3
Formation energies (eV): ScF3 -17.13; Nd 0.00; Sc 0.00; NdF3 -17.61.
ΔE = 1×(0.00) + 1×(-17.61) − 1×(-17.13) − 1×(0.00) = -0.48 ± 0.1 eV


## Bond lengths by coordination number

bond,neighbours,"average length, median (Å)","average length, middle 80% (Å)",crystals,example
Os(V)–O,6,1.96,1.93–1.98,28,NaOsO3


Os(VII)–O: neighbours 6; average length, median 1.88 Å; average length, middle 80% 1.87–1.89 Å; crystals 7; example NaBa2OsO6.


## Polymorphs of OsP4 (±0.8 kcal/mol)

1) P2_1/c, 76.5 Å³ per formula unit, relative energy 1.1 kcal/mol; a = 4.684 Å, b = 4.670 Å, c = 7.092 Å, β = 99.6 °
   P (0.784, 0.809, 0.251): 2 P at 2.17 Å, 2 Os at 2.36 Å
   P (0.622, 0.349, 0.911): 3 P at 2.17–2.32 Å, 1 Os at 2.41 Å
   Os (0.000, 0.500, 0.500): 6 P at 2.36–2.41 Å

2) P-1, 77.2 Å³ per formula unit, relative energy 0.0 kcal/mol; a = 4.711 Å, b = 7.143 Å, c = 7.529 Å, α = 111.2 °, β = 90.4 °, γ = 100.4 °
   P (0.822, 0.838, 0.215): 2 P at 2.20–2.22 Å, 2 Os at 2.38 Å
   P (0.727, 0.573, 0.549): 2 P at 2.15–2.20 Å, 2 Os at 2.33–2.38 Å
   P (0.795, 0.297, 0.124): 2 P at 2.17–2.24 Å, 2 Os at 2.37–2.41 Å
   P (0.402, 0.633, 0.100): 3 P at 2.17–2.31 Å, 1 Os at 2.37 Å
   P (0.341, 0.914, 0.561): 3 P at 2.19–2.30 Å, 1 Os at 2.33 Å
   P (0.607, 0.831, 0.769): 3 P at 2.15–2.30 Å, 1 Os at 2.36 Å
   Os (0.000, 0.000, 0.000): 6 P at 2.36–2.38 Å
   Os (0.059, 0.628, 0.328): 6 P at 2.33–2.41 Å


## ROs4P12, R = La, Ce, Pr and Nd, space group Im-3 (No. 204) (±5 kJ/mol per atom)

compound: LaOs4P12, CeOs4P12, PrOs4P12, NdOs4P12
a (Å): 8.074, 8.059, 8.060, 8.057
formation energy from the elements (kJ/mol): -1082, -1109, -1073, -1064


## Crystal structures

### Sc2OsPd
Space group Fm-3m (No. 225), 16 atoms in the conventional cell
Cell: a = 6.451 Å
Sc ×8 at 0.7500 0.2500 0.7500; neighbours 4 Os at 2.79 Å, 4 Pd at 2.79 Å, 6 Sc at 3.23 Å
Os ×4 at 0.5000 0.0000 0.0000; neighbours 8 Sc at 2.79 Å, 6 Pd at 3.23 Å
Pd ×4 at 0.5000 0.0000 0.5000; neighbours 8 Sc at 2.79 Å, 6 Os at 3.23 Å
Volume 67.1 Å³ per formula unit, formation energy -259 kJ/mol
Same arrangement of atoms: Zr2RuCo, Ta2FeOs, Sc2TcTl, Mg2PtAu

### Ta2OsPd
Space group Amm2 (No. 38), 8 atoms in the conventional cell
Cell: a = 3.040 Å, b = 6.157 Å, c = 6.831 Å
Ta ×4 at 0.0000 0.7279 0.1216; neighbours 4 Pd at 2.70–2.84 Å, 4 Os at 2.75–2.78 Å, 8 Ta at 2.81–4.14 Å
Os ×2 at 0.5000 0.0000 0.3504; neighbours 8 Ta at 2.75–2.78 Å, 3 Pd at 3.03–3.10 Å, 2 Os at 3.04 Å
Pd ×2 at 0.5000 0.5000 0.4063; neighbours 8 Ta at 2.70–2.84 Å, 3 Os at 3.03–3.10 Å, 2 Pd at 3.04 Å
Volume 63.9 Å³ per formula unit, formation energy -106 kJ/mol


## Q2OsPd, Q = Dy, Ho, Er and Lu, space group Fm-3m (No. 225)

compound,a (Å),energy of formation (kJ/mol)
Dy2OsPd,6.824,-204
Ho2OsPd,6.795,-217
Er2OsPd,6.770,-224
Lu2OsPd,6.690,-237